Lowest-energy products of mixtures of solids, 0 K (calculated)

7 P2S3 + 7 As2S3 -> 2 As + 2 P + 6 As2P2S7
Formation energies (kJ/mol): P2S3 −101.6; As2S3 −88.2; As 0.0; P 0.0; As2P2S7 −249.3.
ΔE = 2×(0.0) + 2×(0.0) + 6×(−249.3) − 7×(−101.6) − 7×(−88.2) ≈ −167 ± 130 kJ/mol

4 Ta3N5 + 9 Mg -> Mg3N2 + 6 MgTa2N3
Formation energies (kJ/mol): Ta3N5 −811.6; Mg 0.0; Mg3N2 −437.5; MgTa2N3 −766.6.
ΔE = 1×(−437.5) + 6×(−766.6) − 4×(−811.6) − 9×(0.0) ≈ −1791 ± 300 kJ/mol

TiCl4 + CuCl2: no products of lower energy found

ReF7 + ThF4: no products of lower energy found

OsTe2 + WTe2: no products of lower energy found

Hg2Cl2 + BeCl2: no products of lower energy found

---

Polymorphs of P4S5 (±6 kJ/mol)

A) P2_1, 210.3 Å³ per formula unit, relative energy 0.0 kJ/mol
   P: 1 to 3 S at 1.94–2.17 Å, 0 to 2 P at 2.23–2.26 Å
   S: 1 to 2 P at 1.94–2.17 Å

B) P2_1/m, 202.4 Å³ per formula unit, relative energy 3.0 kJ/mol
   P: 2 to 3 S at 2.11–2.13 Å, 0 to 1 P at 2.29 Å
   S: 2 P at 2.11–2.13 Å

---

Polymorphs of P2S7 (±1.4 kcal/mol)

1) P-1, 210.1 Å³ per formula unit, energy above the lowest 0.0 kcal/mol
   P: 4 S at 1.92–2.12 Å
   S: 0 to 2 P at 1.92–2.12 Å, 0 to 2 S at 2.06 Å
2) P2_1/c, 216.1 Å³ per formula unit, energy above the lowest 0.4 kcal/mol
   P: 4 S at 1.92–2.12 Å
   S: 0 to 2 S at 2.06 Å, 0 to 2 P at 1.92–2.12 Å